# Crystal structures (computed, ±0.05 eV per atom)

K2Be2NiH6F8
Space group P1 (No. 1), 38 atoms in the conventional cell
Cell: a = 5.702 Å, b = 7.974 Å, c = 10.676 Å, α = 89.99 °, β = 90.00 °, γ = 84.28 °
K ×1 at 0.6656 0.3353 0.7938; neighbours 6 F at 2.59–2.80 Å
K ×1 at 0.3364 0.6648 0.2054; neighbours 6 F at 2.58–2.81 Å
K ×1 at 0.3349 0.1648 0.2940; neighbours 6 F at 2.59–2.81 Å
K ×1 at 0.6638 0.8353 0.7056; neighbours 6 F at 2.58–2.81 Å
Be ×1 at 0.8340 0.4123 0.1406; neighbours 4 F at 1.48–1.67 Å
Be ×1 at 0.1676 0.5874 0.8583; neighbours 4 F at 1.48–1.68 Å
Be ×1 at 0.1663 0.0877 0.6410; neighbours 4 F at 1.48–1.67 Å
Be ×1 at 0.8329 0.9126 0.3587; neighbours 4 F at 1.48–1.68 Å
Ni ×1 at 0.4765 0.0028 1.0000; neighbours 4 H at 1.55 Å
Ni ×1 at 0.5224 0.4976 0.4998; neighbours 4 H at 1.55 Å
H ×1 at 0.7187 0.0514 0.0456; neighbours 1 Ni at 1.55 Å
H ×1 at 0.2041 0.0204 0.9826; neighbours 1 Ni at 1.56 Å
H ×1 at 0.2805 0.5505 0.5624; neighbours 1 Ni at 1.55 Å
H ×1 at 0.7948 0.4841 0.4824; neighbours 1 Ni at 1.56 Å
H ×1 at 0.9067 0.1537 0.4680; neighbours 1 F at 1.05 Å
H ×1 at 0.0904 0.8485 0.5310
H ×1 at 0.0939 0.3464 0.9676; neighbours 1 F at 1.05 Å
H ×1 at 0.9101 0.6516 0.0308
H ×1 at 0.7157 0.9497 0.0652; neighbours 1 Ni at 1.55 Å
H ×1 at 0.2588 0.9983 0.9116; neighbours 1 Ni at 1.56 Å
H ×1 at 0.2831 0.4469 0.5481; neighbours 1 Ni at 1.55 Å
H ×1 at 0.7395 0.4978 0.4106; neighbours 1 Ni at 1.56 Å
F ×1 at 0.6081 0.3673 0.1929; neighbours 1 Be at 1.48 Å, 2 K at 2.59–2.70 Å
F ×1 at 0.3938 0.6322 0.8068; neighbours 1 Be at 1.48 Å, 2 K at 2.58–2.70 Å
F ×1 at 0.3920 0.1328 0.6934; neighbours 1 Be at 1.48 Å, 2 K at 2.59–2.70 Å
F ×1 at 0.6066 0.8676 0.3073; neighbours 1 Be at 1.48 Å, 2 K at 2.58–2.70 Å
F ×1 at 0.9171 0.3052 0.0197; neighbours 1 Be at 1.59 Å, 1 K at 2.80 Å
F ×1 at 0.0851 0.6927 0.9803; neighbours 1 Be at 1.59 Å, 1 K at 2.80 Å
F ×1 at 0.0830 0.1950 0.5202; neighbours 1 Be at 1.59 Å, 1 K at 2.81 Å
F ×1 at 0.9155 0.8073 0.4807; neighbours 1 Be at 1.60 Å, 1 K at 2.79 Å
F ×1 at 0.7665 0.1053 0.4201; neighbours 1 H at 1.05 Å, 1 Be at 1.68 Å, 1 K at 2.80 Å
F ×1 at 0.2335 0.8968 0.5783; neighbours 1 Be at 1.67 Å, 1 K at 2.81 Å
F ×1 at 0.2342 0.3946 0.9198; neighbours 1 H at 1.05 Å, 1 Be at 1.68 Å, 1 K at 2.80 Å
F ×1 at 0.7671 0.6034 0.0781; neighbours 1 Be at 1.67 Å, 1 K at 2.81 Å
F ×1 at 0.0409 0.4251 0.2248; neighbours 1 Be at 1.49 Å, 2 K at 2.64–2.68 Å
F ×1 at 0.9601 0.5763 0.7746; neighbours 1 Be at 1.49 Å, 2 K at 2.64–2.68 Å
F ×1 at 0.9593 0.0747 0.7251; neighbours 1 Be at 1.49 Å, 2 K at 2.64–2.68 Å
F ×1 at 0.0404 0.9235 0.2749; neighbours 1 Be at 1.49 Å, 2 K at 2.64–2.68 Å
Volume 241.5 Å³ per formula unit, formation energy -37.68 eV per formula unit

---

CaCr2O4
Space group Pmmn (No. 59), 28 atoms in the conventional cell, origin choice 2
Cell: a = 5.824 Å, b = 11.003 Å, c = 5.056 Å
Ca ×2 at 0.7500 0.7500 0.3538; neighbours 6 O at 2.28–2.41 Å
Ca ×2 at 0.7500 0.2500 0.0365; neighbours 6 O at 2.28–2.41 Å
Cr ×4 at 0.2500 0.4911 0.0063; neighbours 6 O at 1.95–2.04 Å
Cr ×4 at 0.0000 0.5000 0.5000; neighbours 6 O at 1.97–2.02 Å
O ×4 at 0.2500 0.4023 0.3413; neighbours 3 Cr at 1.95–1.98 Å, 1 Ca at 2.28 Å
O ×4 at 0.2500 0.5893 0.6783; neighbours 3 Cr at 1.97 Å, 1 Ca at 2.28 Å
O ×8 at 0.0034 0.6004 0.1651; neighbours 3 Cr at 1.99–2.04 Å, 2 Ca at 2.41 Å
Volume 81.0 Å³ per formula unit, formation energy -18.78 eV per formula unit

---

MgCrTiO4
Space group I-4m2 (No. 119), 14 atoms in the conventional cell
Cell: a = 4.110 Å, c = 8.304 Å
Mg ×2 at 0.5000 0.5000 0.5000; neighbours 6 O at 2.06–2.16 Å
Ti ×2 at 0.0000 0.0000 0.5000; neighbours 6 O at 1.99–2.06 Å
Cr ×2 at 0.5000 0.0000 0.7500; neighbours 6 O at 1.93–2.06 Å
O ×4 at 0.0000 0.0000 0.7396; neighbours 1 Ti at 1.99 Å, 2 Cr at 2.06 Å, 1 Mg at 2.16 Å
O ×4 at 0.5000 0.0000 0.5174; neighbours 1 Cr at 1.93 Å, 2 Mg at 2.06 Å, 2 Ti at 2.06 Å
Volume 70.1 Å³ per formula unit, formation energy -19.03 eV per formula unit
Same arrangement of atoms: MgTiNbO4

---

Mg6GaSn
Space group Amm2 (No. 38), 16 atoms in the conventional cell
Cell: a = 5.013 Å, b = 6.496 Å, c = 10.639 Å
Mg ×4 at 0.5000 0.2501 0.0860; neighbours 2 Ga at 3.09–3.14 Å, 8 Mg at 3.10–3.25 Å, 2 Sn at 3.12 Å
Mg ×4 at 0.0000 0.2582 0.9136; neighbours 8 Mg at 3.07–3.35 Å, 2 Ga at 3.08 Å, 2 Sn at 3.13 Å
Mg ×2 at 0.0000 0.5000 0.1655; neighbours 2 Sn at 3.10 Å, 10 Mg at 3.10–3.25 Å
Mg ×2 at 0.0000 0.5000 0.6660; neighbours 10 Mg at 3.07–3.25 Å, 2 Ga at 3.07 Å
Ga ×2 at 0.5000 0.5000 0.8331; neighbours 10 Mg at 3.07–3.14 Å, 2 Sn at 3.25 Å
Sn ×2 at 0.5000 0.5000 0.3361; neighbours 10 Mg at 3.10–3.13 Å, 2 Ga at 3.25 Å
Volume 173.2 Å³ per formula unit, formation energy -0.52 eV per formula unit

---

TaN
Space group P6_3/mmc (No. 194), 4 atoms in the conventional cell
Cell: a = 2.905 Å, c = 5.847 Å
Ta ×2 at 0.0000 0.0000 0.0000; neighbours 6 N at 2.22 Å
N ×2 at 0.6667 0.3333 0.7500; neighbours 6 Ta at 2.22 Å
Volume 21.4 Å³ per formula unit, formation energy -1.99 eV per formula unit
Same arrangement of atoms: VSe, TiS, NbS

---

CaCo2O4
Space group P3m1 (No. 156), 42 atoms in the conventional cell
Cell: a = 5.961 Å, c = 14.627 Å
Ca ×1 at 0.0000 0.0000 0.0383; neighbours 4 O at 2.14–2.19 Å
Ca ×1 at 0.3333 0.6667 0.3823; neighbours 4 O at 2.13 Å
Ca ×1 at 0.3333 0.6667 0.9996; neighbours 6 O at 2.27 Å
Ca ×1 at 0.6667 0.3333 0.7177; neighbours 7 O at 2.11–3.14 Å
Ca ×1 at 0.0000 0.0000 0.2835; neighbours 7 O at 2.12–3.14 Å
Ca ×1 at 0.3333 0.6667 0.6231; neighbours 4 O at 2.13 Å
Co ×3 at 0.9987 0.4993 0.1730; neighbours 6 O at 1.89–2.03 Å
Co ×3 at 0.3340 0.1670 0.5000; neighbours 6 O at 1.92–1.97 Å
Co ×1 at 0.6667 0.3333 0.3369; neighbours 6 O at 1.90–1.92 Å
Co ×3 at 0.6731 0.8366 0.8268; neighbours 6 O at 1.92–1.99 Å
Co ×1 at 0.0000 0.0000 0.6620; neighbours 6 O at 1.90–1.93 Å
Co ×1 at 0.6667 0.3333 0.9518; neighbours 4 O at 1.95–2.14 Å
O ×3 at 0.1803 0.3607 0.1109; neighbours 2 Co at 1.89 Å, 3 Ca at 2.14–3.14 Å
O ×1 at 0.3333 0.6667 0.2366; neighbours 3 Co at 1.96 Å, 1 Ca at 2.13 Å
O ×3 at 0.3979 0.1990 0.2478; neighbours 3 Co at 1.90 Å, 1 Ca at 2.12 Å
O ×3 at 0.5298 0.0596 0.4262; neighbours 3 Co at 1.92 Å, 1 Ca at 2.13 Å
O ×1 at 0.6667 0.3333 0.0983; neighbours 4 Co at 2.03–2.14 Å
O ×1 at 0.6667 0.3333 0.5656; neighbours 3 Co at 1.97 Å, 1 Ca at 2.22 Å
O ×3 at 0.7235 0.8618 0.5736; neighbours 3 Co at 1.93 Å, 1 Ca at 2.14 Å
O ×3 at 0.8657 0.7314 0.7507; neighbours 3 Co at 1.90–1.92 Å, 1 Ca at 2.11 Å
O ×1 at 0.0000 0.0000 0.4347; neighbours 3 Co at 1.97 Å, 1 Ca at 2.21 Å
O ×1 at 0.0000 0.0000 0.8888; neighbours 3 Co at 1.92 Å, 1 Ca at 2.19 Å
O ×3 at 0.0088 0.5044 0.8952; neighbours 3 Co at 1.95–1.99 Å, 2 Ca at 2.27–3.14 Å
O ×1 at 0.3333 0.6667 0.7686; neighbours 3 Co at 1.95 Å, 1 Ca at 2.13 Å
Volume 75.0 Å³ per formula unit, formation energy -12.56 eV per formula unit


# Crystal structures (±1.2 kcal/mol per atom)

Sr8Co3N8
Space group C2/m (No. 12), 38 atoms in the conventional cell
Cell: a = 18.677 Å, b = 5.256 Å, c = 7.471 Å, β = 105.28 °
Sr ×4 at 0.5326 0.5000 0.2639
Sr ×4 at 0.8301 0.5000 0.5194
Sr ×4 at 0.9059 0.5000 0.0409
Sr ×4 at 0.8005 0.0000 0.1851
Co ×2 at 0.0000 0.5000 0.5000
Co ×4 at 0.6877 0.5000 0.2051
N ×4 at 0.6040 0.5000 0.0071
N ×4 at 0.6788 0.5000 0.4414
N ×4 at 0.7807 0.5000 0.1646
N ×4 at 0.5273 0.0000 0.2884
Volume 353.7 Å³ per formula unit, formation energy -248 kcal/mol

K2Cr2O5
Space group C2/c (No. 15), 36 atoms in the conventional cell
Cell: a = 17.156 Å, b = 6.249 Å, c = 5.581 Å, β = 106.22 °
K ×4 at 0.2500 0.7500 0.0000
K ×4 at 0.0000 0.1754 0.2500
Cr ×8 at 0.8937 0.3354 0.6486
O ×8 at 0.8800 0.4340 0.3287
O ×8 at 0.3372 0.3707 0.1710
O ×4 at 0.0000 0.2533 0.7500
Volume 143.6 Å³ per formula unit, formation energy -409 kcal/mol

LaInO3
Space group Pnma (No. 62), 20 atoms in the conventional cell
Cell: a = 5.933 Å, b = 8.174 Å, c = 5.700 Å
La ×4 at 0.4436 0.2500 0.5155
In ×4 at 0.5000 0.0000 0.0000
O ×4 at 0.5436 0.2500 0.1116
O ×8 at 0.6983 0.0584 0.6957
Volume 69.1 Å³ per formula unit, formation energy -331 kcal/mol